## Crystal structures (computed, ±5 kJ/mol per atom)

FeH7C3NO6
Space group P6_3 (No. 173), 108 atoms in the conventional cell
Cell: a = 12.511 Å, c = 8.378 Å
Fe ×6 at 0.3356 0.3304 0.5882; neighbours 6 O at 2.11–2.14 Å
H ×6 at 0.2740 0.1496 0.3120; neighbours 1 C at 1.09 Å
H ×6 at 0.5055 0.4507 0.2960; neighbours 1 C at 1.09 Å
H ×6 at 0.1706 0.3881 0.3835; neighbours 1 C at 1.10 Å
H ×6 at 0.5783 0.3060 0.5015; neighbours 1 N at 1.03 Å
H ×2 at 0.6667 0.3333 0.6617; neighbours 1 N at 1.01 Å
H ×6 at 0.3579 0.6033 0.4978; neighbours 1 N at 1.04 Å
H ×2 at 0.3333 0.6667 0.6579; neighbours 1 N at 1.02 Å
H ×6 at 0.0269 0.0884 0.1795; neighbours 1 N at 1.04 Å
H ×2 at 0.0000 0.0000 0.0195; neighbours 1 N at 1.01 Å
C ×6 at 0.3735 0.1876 0.3270; neighbours 1 H at 1.09 Å, 2 O at 1.25 Å
C ×6 at 0.4699 0.5131 0.3206; neighbours 1 H at 1.09 Å, 2 O at 1.25 Å
C ×6 at 0.1377 0.2904 0.3596; neighbours 1 H at 1.10 Å, 2 O at 1.25 Å
N ×2 at 0.6667 0.3333 0.5406; neighbours 4 H at 1.01–1.03 Å
N ×2 at 0.3333 0.6667 0.5367; neighbours 4 H at 1.02–1.04 Å
N ×2 at 0.0000 0.0000 0.1406; neighbours 4 H at 1.01–1.04 Å
O ×6 at 0.4246 0.2621 0.4411; neighbours 1 C at 1.26 Å, 1 Fe at 2.11 Å
O ×6 at 0.4294 0.1555 0.2320; neighbours 1 C at 1.25 Å, 1 Fe at 2.13 Å
O ×6 at 0.3998 0.4890 0.4400; neighbours 1 C at 1.26 Å, 1 Fe at 2.13 Å
O ×6 at 0.5016 0.6040 0.2305; neighbours 1 C at 1.25 Å, 1 Fe at 2.14 Å
O ×6 at 0.1698 0.2325 0.4512; neighbours 1 C at 1.25 Å, 1 Fe at 2.14 Å
O ×6 at 0.0692 0.2436 0.2390; neighbours 1 C at 1.26 Å, 1 Fe at 2.12 Å
Volume 189.3 Å³ per formula unit, formation energy -1618 kJ/mol
Same arrangement of atoms: NiH7C3NO6, ZnH7C3NO6, MnH7C3NO6, MgH7C3NO6

---

SrB4O7
Space group P3 (No. 143), 108 atoms in the conventional cell
Cell: a = 17.060 Å, c = 4.239 Å
Sr ×1 at 0.0000 0.0000 0.4857; neighbours 12 O at 2.55–3.33 Å
Sr ×1 at 0.6667 0.3333 0.7120; neighbours 9 O at 2.54–3.08 Å
Sr ×1 at 0.3333 0.6667 0.6069; neighbours 12 O at 2.58–3.25 Å
Sr ×3 at 0.0081 0.6771 0.6962; neighbours 10 O at 2.51–3.00 Å
Sr ×3 at 0.3417 0.0056 0.5189; neighbours 10 O at 2.47–3.37 Å
B ×3 at 0.1819 0.7145 0.3284; neighbours 3 O at 1.33–1.39 Å
B ×3 at 0.3046 0.8191 0.0025; neighbours 3 O at 1.34–1.40 Å
B ×3 at 0.9669 0.8041 0.2391; neighbours 3 O at 1.33–1.39 Å
B ×3 at 0.8601 0.8151 0.9022; neighbours 3 O at 1.35–1.40 Å
B ×3 at 0.8444 0.4737 0.2784; neighbours 3 O at 1.35–1.40 Å
B ×3 at 0.8674 0.3725 0.9439; neighbours 3 O at 1.34–1.39 Å
B ×3 at 0.1752 0.8472 0.1104; neighbours 4 O at 1.42–1.52 Å
B ×3 at 0.1177 0.8923 0.5961; neighbours 4 O at 1.43–1.48 Å
B ×3 at 0.8354 0.6604 0.0416; neighbours 4 O at 1.43–1.52 Å
B ×3 at 0.7741 0.5588 0.5547; neighbours 4 O at 1.44–1.50 Å
B ×3 at 0.0025 0.5046 0.1842; neighbours 4 O at 1.43–1.51 Å
B ×3 at 0.1051 0.5633 0.6883; neighbours 4 O at 1.44–1.48 Å
O ×3 at 0.1581 0.6573 0.5714; neighbours 2 B at 1.33–1.48 Å, 2 Sr at 2.79–2.92 Å
O ×3 at 0.1333 0.7544 0.2494; neighbours 2 B at 1.35–1.49 Å, 2 Sr at 2.66–3.00 Å
O ×3 at 0.2655 0.7411 0.1901; neighbours 2 B at 1.39 Å, 2 Sr at 2.75–3.25 Å
O ×3 at 0.2712 0.8768 0.0018; neighbours 2 B at 1.36–1.52 Å, 2 Sr at 2.80–2.90 Å
O ×3 at 0.3701 0.8238 0.8140; neighbours 2 B at 1.34–1.48 Å, 1 Sr at 2.58 Å
O ×3 at 0.0233 0.8409 0.4817; neighbours 2 B at 1.33–1.48 Å, 2 Sr at 2.82–2.93 Å
O ×3 at 0.9307 0.7150 0.1642; neighbours 2 B at 1.36–1.51 Å, 2 Sr at 2.64–2.85 Å
O ×3 at 0.9370 0.8571 0.0933; neighbours 2 B at 1.39 Å, 2 Sr at 2.69–3.33 Å
O ×3 at 0.8065 0.7239 0.8997; neighbours 2 B at 1.35–1.52 Å, 2 Sr at 2.66–3.37 Å
O ×3 at 0.8518 0.8739 0.7127; neighbours 2 B at 1.35–1.48 Å, 1 Sr at 2.55 Å
O ×3 at 0.7788 0.4792 0.4388; neighbours 2 B at 1.35–1.48 Å, 1 Sr at 2.54 Å
O ×3 at 0.9346 0.5281 0.3178; neighbours 2 B at 1.35–1.51 Å, 1 Sr at 2.72 Å
O ×3 at 0.8098 0.3997 0.0717; neighbours 2 B at 1.39 Å, 1 Sr at 2.61 Å
O ×3 at 0.9542 0.4104 0.0484; neighbours 2 B at 1.36–1.51 Å, 2 Sr at 2.63–2.83 Å
O ×3 at 0.8398 0.3191 0.6878; neighbours 2 B at 1.34–1.50 Å, 2 Sr at 2.61–3.08 Å
O ×3 at 0.1831 0.9120 0.3472; neighbours 2 B at 1.45 Å, 1 Sr at 2.47 Å
O ×3 at 0.1192 0.8372 0.8486; neighbours 2 B at 1.42 Å, 1 Sr at 2.51 Å
O ×3 at 0.7738 0.6138 0.2942; neighbours 2 B at 1.43–1.45 Å, 1 Sr at 2.53 Å
O ×3 at 0.8413 0.6047 0.7954; neighbours 2 B at 1.44 Å, 1 Sr at 2.51 Å
O ×3 at 0.0578 0.5004 0.4359; neighbours 2 B at 1.44 Å, 1 Sr at 2.47 Å
O ×3 at 0.0498 0.5684 0.9378; neighbours 2 B at 1.43–1.45 Å, 1 Sr at 2.51 Å
Volume 118.7 Å³ per formula unit, formation energy -3393 kJ/mol

---

Fe2SiS4
Space group Fd-3m (No. 227), 56 atoms in the conventional cell, origin choice 2
Cell: a = 9.937 Å
Fe ×16 at 0.2500 0.5000 0.7500; neighbours 6 S at 2.48 Å
Si ×8 at 0.8750 0.8750 0.3750; neighbours 4 S at 2.16 Å
S ×32 at 0.0003 0.7497 0.5003; neighbours 1 Si at 2.16 Å, 3 Fe at 2.48 Å
Volume 122.6 Å³ per formula unit, formation energy -396 kJ/mol
Same arrangement of atoms: Lu2MnSe4, Co2AlO4, MgSc2Se4, MgEr2Se4